Crystal structures (calculated, machine-learned potential, ±3 kJ/mol per atom)

### Ho5Cl11
Space group Pnma (No. 62), 64 atoms in the conventional cell
Cell: a = 6.990 Å, b = 34.139 Å, c = 6.532 Å
Ho ×8 at 0.1644 0.9450 0.4736
Ho ×8 at 0.2391 0.3449 0.5198
Ho ×4 at 0.3272 0.2500 0.9852
Cl ×8 at 0.6212 0.8301 0.8649
Cl ×8 at 0.5337 0.2974 0.6874
Cl ×8 at 0.0301 0.3948 0.8080
Cl ×4 at 0.6974 0.2500 0.1192
Cl ×8 at 0.1586 0.4169 0.3229
Cl ×8 at 0.1040 0.4919 0.7342
Volume 389.7 Å³ per formula unit, formation energy -3728 kJ/mol

---

### K3HoCl6
Space group P2_1/c (No. 14), 40 atoms in the conventional cell
Cell: a = 12.929 Å, b = 7.699 Å, c = 12.388 Å, β = 110.28 °
K ×4 at 0.6885 0.5503 0.2333
K ×4 at 0.8891 0.9524 0.1259
K ×4 at 0.6767 0.0816 0.3909
Ho ×2 at 0.5000 0.0000 0.0000
Ho ×2 at 0.0000 0.0000 0.5000
Cl ×4 at 0.9006 0.5325 0.1489
Cl ×4 at 0.6451 0.7359 0.5010
Cl ×4 at 0.6687 0.1995 0.1099
Cl ×4 at 0.5018 0.3698 0.3036
Cl ×4 at 0.8421 0.8331 0.3478
Cl ×4 at 0.8925 0.2963 0.4262
Volume 289.1 Å³ per formula unit, formation energy -2375 kJ/mol

---

### MgHo2Mo2Cl2O8
Space group P1 (No. 1), 15 atoms in the conventional cell
Cell: a = 5.517 Å, b = 6.741 Å, c = 6.815 Å, α = 65.08 °, β = 81.33 °, γ = 80.36 °
Ho ×1 at 0.0762 0.4179 0.7882
Ho ×1 at 0.9268 0.6209 0.2041
Mg ×1 at 0.9877 0.0304 0.3712
Mo ×1 at 0.4067 0.2560 0.3314
Mo ×1 at 0.5923 0.7830 0.6789
Cl ×1 at 0.7317 0.1192 0.0565
Cl ×1 at 0.2793 0.9106 0.9426
O ×1 at 0.6727 0.0824 0.5453
O ×1 at 0.5826 0.4781 0.2519
O ×1 at 0.1361 0.3249 0.1422
O ×1 at 0.1439 0.3587 0.4916
O ×1 at 0.4263 0.5575 0.7423
O ×1 at 0.8423 0.6740 0.8769
O ×1 at 0.8713 0.7203 0.4856
O ×1 at 0.3333 0.9579 0.4454
Volume 225.7 Å³ per formula unit, formation energy -3727 kJ/mol